## Relaxed crystal structures (calculated, ±0.05 eV per atom)

### Na3Hf2Si2PO12
Space group Cc (No. 9), 80 atoms in the conventional cell
Cell: a = 15.618 Å, b = 9.036 Å, c = 9.000 Å, β = 124.58 °
Na ×4 at 0.2406 0.7784 0.0007
Na ×4 at 0.5043 0.1057 0.7513
Na ×4 at 0.8241 0.9281 0.2763
Hf ×4 at 0.6031 0.2495 0.5558
Hf ×4 at 0.3986 0.2441 0.9368
Si ×4 at 0.3569 0.8945 0.7624
Si ×4 at 0.6469 0.8936 0.7362
P ×4 at 0.4978 0.4565 0.7379
O ×4 at 0.6531 0.0742 0.7352
O ×4 at 0.3522 0.0733 0.7571
O ×4 at 0.9384 0.0446 0.5613
O ×4 at 0.5491 0.5632 0.8972
O ×4 at 0.2543 0.8191 0.7311
O ×4 at 0.7517 0.8313 0.7632
O ×4 at 0.3742 0.8458 0.6070
O ×4 at 0.6350 0.8568 0.9005
O ×4 at 0.4554 0.8298 0.9513
O ×4 at 0.5467 0.8300 0.5493
O ×4 at 0.5801 0.3567 0.7484
O ×4 at 0.4175 0.3607 0.7409
Volume 261.4 Å³ per formula unit, formation energy -62.30 eV per formula unit

### Yb2PdAu
Space group Fm-3m (No. 225), 16 atoms in the conventional cell
Cell: a = 7.017 Å
Yb ×8 at 0.2500 0.2500 0.7500
Pd ×4 at 0.0000 0.0000 0.5000
Au ×4 at 0.0000 0.5000 0.5000
Volume 86.4 Å³ per formula unit, formation energy -2.92 eV per formula unit
Same arrangement of atoms: Y2AuPb, Ho2AgTl, Ba2HgIn, K2HgTe

### BaC2N2S2O2
Space group C2/m (No. 12), 36 atoms in the conventional cell
Cell: a = 12.742 Å, b = 4.529 Å, c = 12.962 Å, β = 94.15 °
Ba ×4 at 0.1307 0.0000 0.7729
C ×4 at 0.3475 0.0000 0.0034
C ×4 at 0.4318 0.0000 0.6540
S ×4 at 0.3596 0.0000 0.8789
S ×4 at 0.3113 0.0000 0.6028
N ×4 at 0.1552 0.5000 0.9057
N ×4 at 0.0208 0.5000 0.6875
O ×4 at 0.0063 0.0000 0.9543
O ×4 at 0.0426 0.0000 0.5236
Volume 186.5 Å³ per formula unit, formation energy -3.22 eV per formula unit

### Li2PdSn
Space group Fm-3m (No. 225), 16 atoms in the conventional cell
Cell: a = 6.170 Å
Li ×8 at 0.2500 0.7500 0.2500
Sn ×4 at 0.5000 0.0000 0.5000
Pd ×4 at 0.0000 0.5000 0.0000
Volume 58.7 Å³ per formula unit, formation energy -1.83 eV per formula unit
Same arrangement of atoms: MgTiRh2, Ti2CoIn, Sc2RhNi, Sc2NiPd

### LiV2O3F
Space group Imm2 (No. 44), 56 atoms in the conventional cell
Cell: a = 5.920 Å, b = 11.754 Å, c = 8.336 Å
Li ×4 at 0.5000 0.6218 0.3905
Li ×4 at 0.5000 0.1266 0.6189
V ×2 at 0.0000 0.5000 0.4877
V ×4 at 0.0000 0.7515 0.4908
V ×8 at 0.7421 0.6245 0.7497
V ×2 at 0.5000 0.5000 0.0158
O ×8 at 0.7778 0.6259 0.5149
O ×2 at 0.0000 0.5000 0.7410
O ×4 at 0.5000 0.2656 0.7504
O ×2 at 0.5000 0.5000 0.7640
O ×8 at 0.7741 0.1248 0.4844
F ×2 at 0.5000 0.5000 0.2512
F ×4 at 0.0000 0.7448 0.7463
F ×2 at 0.0000 0.5000 0.2505
Volume 72.5 Å³ per formula unit, formation energy -18.49 eV per formula unit

### Li4TiS4
Space group Pnma (No. 62), 36 atoms in the conventional cell
Cell: a = 14.130 Å, b = 7.710 Å, c = 6.153 Å
Li ×4 at 0.0000 0.5000 0.5000
Li ×4 at 0.9110 0.7500 0.8696
Li ×8 at 0.8211 0.9996 0.3131
Ti ×4 at 0.9122 0.2500 0.8524
S ×4 at 0.9352 0.7500 0.2621
S ×4 at 0.9184 0.2500 0.2185
S ×8 at 0.8428 0.0088 0.7182
Volume 167.6 Å³ per formula unit, formation energy -13.37 eV per formula unit

## Relaxed crystal structures (±1.2 kcal/mol per atom)

YbIn2
Space group P6_3/mmc (No. 194), 6 atoms in the conventional cell
Cell: a = 4.858 Å, c = 7.544 Å
Yb ×2 at 0.0000 0.0000 0.2500; neighbours 12 In at 3.20–3.58 Å, 2 Yb at 3.77 Å
In ×4 at 0.6667 0.3333 0.0458; neighbours 4 In at 2.89–3.08 Å, 6 Yb at 3.20–3.58 Å
Volume 77.1 Å³ per formula unit, formation energy -39 kcal/mol

---

TaRuP
Space group F-43m (No. 216), 12 atoms in the conventional cell
Cell: a = 5.886 Å
Ta ×4 at 0.2500 0.7500 0.7500; neighbours 4 Ru at 2.55 Å, 4 P at 2.55 Å, 12 Ta at 4.16 Å
P ×4 at 0.5000 0.5000 0.5000; neighbours 4 Ta at 2.55 Å, 6 Ru at 2.94 Å
Ru ×4 at 0.0000 0.0000 0.0000; neighbours 4 Ta at 2.55 Å, 6 P at 2.94 Å
Volume 51.0 Å³ per formula unit, formation energy 6 kcal/mol

---

ZnBiO3
Space group P2_1/c (No. 14), 20 atoms in the conventional cell
Cell: a = 5.548 Å, b = 5.518 Å, c = 9.790 Å, β = 122.89 °
Zn ×4 at 0.7197 0.0182 0.2425; neighbours 4 O at 1.97–2.07 Å
Bi ×2 at 0.0000 0.0000 0.0000; neighbours 6 O at 2.05–2.18 Å
Bi ×2 at 0.5000 0.5000 0.0000; neighbours 6 O at 2.26–2.43 Å
O ×4 at 0.3665 0.6300 0.7303; neighbours 2 Zn at 2.05 Å, 2 Bi at 2.18–2.43 Å
O ×4 at 0.2643 0.3575 0.4348; neighbours 1 Zn at 1.99 Å, 2 Bi at 2.05–2.26 Å
O ×4 at 0.9536 0.1760 0.5905; neighbours 1 Zn at 1.97 Å, 2 Bi at 2.07–2.37 Å
Volume 62.9 Å³ per formula unit, formation energy -143 kcal/mol

---

BaUO4
Space group Pbcm (No. 57), 24 atoms in the conventional cell
Cell: a = 5.746 Å, b = 8.100 Å, c = 8.201 Å
Ba ×4 at 0.4773 0.1972 0.2500; neighbours 10 O at 2.68–3.36 Å
U ×4 at 0.0000 0.0000 0.0000; neighbours 6 O at 1.90–2.21 Å
O ×4 at 0.1227 0.9731 0.7500; neighbours 2 U at 2.18 Å, 2 Ba at 2.68–3.36 Å
O ×4 at 0.1519 0.2500 0.5000; neighbours 2 U at 2.21 Å, 2 Ba at 2.81 Å
O ×8 at 0.2954 0.9236 0.0701; neighbours 1 U at 1.90 Å, 3 Ba at 2.69–3.09 Å
Volume 95.4 Å³ per formula unit, formation energy -482 kcal/mol

---

TmAl3
Space group P6_3/mmc (No. 194), 8 atoms in the conventional cell
Cell: a = 6.093 Å, c = 4.632 Å
Tm ×2 at 0.3333 0.6667 0.7500; neighbours 12 Al at 3.01–3.05 Å, 8 Tm at 4.21–4.63 Å
Al ×6 at 0.8488 0.6976 0.7500; neighbours 6 Al at 2.76–2.81 Å, 4 Tm at 3.01–3.05 Å
Volume 74.5 Å³ per formula unit, formation energy -42 kcal/mol

---

LiV2BO5
Space group Pbam (No. 55), 36 atoms in the conventional cell
Cell: a = 9.143 Å, b = 12.181 Å, c = 2.969 Å
Li ×2 at 0.0000 0.0000 0.5000; neighbours 6 O at 2.10 Å
Li ×2 at 0.0000 0.5000 0.0000; neighbours 6 O at 2.08–2.12 Å
V ×4 at 0.0020 0.2845 0.5000; neighbours 6 O at 1.89–2.08 Å
V ×4 at 0.2405 0.1093 0.0000; neighbours 6 O at 1.98–2.14 Å
B ×4 at 0.2233 0.8627 0.0000; neighbours 3 O at 1.33–1.41 Å
O ×4 at 0.1094 0.1520 0.5000; neighbours 3 V at 1.89–1.98 Å, 1 Li at 2.10 Å
O ×4 at 0.1185 0.5805 0.5000; neighbours 3 V at 1.98–2.00 Å, 2 Li at 2.08 Å
O ×4 at 0.1246 0.3532 0.0000; neighbours 1 B at 1.40 Å, 2 V at 2.04 Å, 1 Li at 2.12 Å
O ×4 at 0.1446 0.7627 0.0000; neighbours 1 B at 1.41 Å, 3 V at 2.08–2.14 Å
O ×4 at 0.1525 0.9581 0.0000; neighbours 1 B at 1.33 Å, 1 V at 2.01 Å, 2 Li at 2.10 Å
Volume 82.7 Å³ per formula unit, formation energy -541 kcal/mol

---

MgCu3Mn4O12
Space group Cm (No. 8), 40 atoms in the conventional cell
Cell: a = 10.033 Å, b = 7.312 Å, c = 7.273 Å, β = 133.47 °
Mg ×2 at 0.0457 0.5000 0.6858; neighbours 7 O at 1.94–2.38 Å
Mn ×4 at 0.7600 0.2484 0.5251; neighbours 6 O at 1.89–1.95 Å
Mn ×4 at 0.7559 0.7517 0.0098; neighbours 6 O at 1.85–2.00 Å, 1 Cu at 2.41 Å
Cu ×2 at 0.4299 0.0000 0.2983; neighbours 5 O at 1.89–2.18 Å, 2 Mn at 2.41 Å
Cu ×2 at 0.5153 0.0000 0.0255; neighbours 4 O at 1.94 Å
Cu ×2 at 0.5045 0.5000 0.5111; neighbours 4 O at 1.92–2.05 Å
O ×2 at 0.6940 0.5000 0.8901; neighbours 2 Mn at 1.95 Å, 2 Cu at 2.00–2.18 Å
O ×2 at 0.6959 0.5000 0.5113; neighbours 1 Cu at 1.92 Å, 2 Mn at 1.93 Å
O ×2 at 0.8180 0.0000 0.5200; neighbours 2 Mn at 1.92 Å, 1 Cu at 1.92 Å
O ×4 at 0.5109 0.1870 0.2125; neighbours 2 Cu at 1.90–1.95 Å, 2 Mn at 1.94 Å
O ×4 at 0.7032 0.8100 0.7180; neighbours 2 Mn at 1.85–1.89 Å, 1 Mg at 1.99 Å
O ×4 at 0.8229 0.6929 0.3333; neighbours 1 Cu at 1.89 Å, 2 Mn at 1.93–2.00 Å, 1 Mg at 2.38 Å
O ×4 at 0.0060 0.6904 0.8306; neighbours 2 Mn at 1.92 Å, 1 Cu at 1.94 Å, 1 Mg at 1.94 Å
O ×2 at 0.8083 0.0000 0.1226; neighbours 2 Mn at 1.91 Å, 1 Cu at 2.05 Å, 1 Mg at 2.35 Å
Volume 193.6 Å³ per formula unit, formation energy -655 kcal/mol

---

Na9Mg10Ta2P3S15O72
Space group P1 (No. 1), 111 atoms in the conventional cell
Cell: a = 8.615 Å, b = 8.621 Å, c = 21.822 Å, α = 89.98 °, β = 89.76 °, γ = 60.04 °
Na: neighbours 6 to 8 O at 2.28–3.02 Å
Mg: neighbours 6 O at 1.90–2.28 Å
Ta: neighbours 6 O at 1.85–2.02 Å
P: neighbours 4 O at 1.48–1.65 Å
S: neighbours 4 O at 1.44–1.54 Å
O: neighbours 0 to 1 P at 1.48–1.65 Å, 0 to 1 Mg at 1.90–2.28 Å, 0 to 2 Na at 2.28–3.02 Å, 0 to 1 S at 1.44–1.54 Å, 0 to 1 Ta at 1.85–2.02 Å
Volume 1404.2 Å³ per formula unit, formation energy -5772 kcal/mol